As–S compounds (computed, ±0.7 kcal/mol per atom of the compound)

{"compound": "As4S3", "S per As": "0.75", "formation energy per As (kcal/mol)": "-5", "formation energy per S (kcal/mol)": "-7"}
{"compound": "AsS", "S per As": "1.00", "formation energy per As (kcal/mol)": "-8", "formation energy per S (kcal/mol)": "-8"}
{"compound": "As4S5", "S per As": "1.25", "formation energy per As (kcal/mol)": "-9", "formation energy per S (kcal/mol)": "-7"}
{"compound": "As2S3", "S per As": "1.50", "formation energy per As (kcal/mol)": "-11", "formation energy per S (kcal/mol)": "-7"}
{"compound": "AsS2", "S per As": "2.00", "formation energy per As (kcal/mol)": "-10", "formation energy per S (kcal/mol)": "-5"}

As4S3 + S -> 4 AsS: -12 ± 6 kcal/mol, or -12 per S
4 AsS + S → As4S5: -3 ± 7 kcal/mol, or -3 per S
As4S5 + S → 2 As2S3: -7 ± 8 kcal/mol, or -7 per S

---

QAsS (P2_1/m), Q = Ce, Sm, Tb and Dy (±0.7 kcal/mol per atom)

compound  a (Å)  b (Å)  c (Å)  β (°)  formation energy (kcal/mol)
CeAsS     3.983  3.909  8.672  91.0   -129
SmAsS     3.899  3.841  8.499  90.8   -126
TbAsS     3.839  3.805  8.391  90.7   -126
DyAsS     3.827  3.795  8.359  90.7   -125

---

As8S9 polymorphs (±3 kcal/mol)

1) P1, 445.7 Å³ per formula unit, relative energy 88.5 kcal/mol; a = 7.408 Å, b = 10.548 Å, c = 17.760 Å, α = 86.3 °, β = 88.6 °, γ = 74.9 °
   As: 0 to 3 S at 2.22–2.54 Å, 0 to 4 As at 2.12–2.79 Å
   S: 0 to 2 As at 2.22–2.54 Å, 0 to 2 S at 2.05–2.09 Å

2) P2/c, 417.3 Å³ per formula unit, relative energy 0.0 kcal/mol; a = 9.781 Å, b = 9.626 Å, c = 9.097 Å, β = 103.0 °
   As: 2 to 3 S at 2.24–2.26 Å, 0 to 1 As at 2.52–2.57 Å
   S: 2 As at 2.24–2.26 Å

---

Crystal structures (±0.03 eV/atom)

### AsS
Space group P1 (No. 1), 12 atoms in the conventional cell
Cell: a = 5.029 Å, b = 6.504 Å, c = 10.305 Å, α = 94.39 °, β = 103.19 °, γ = 112.33 °
As ×1 at 0.1483 0.9788 0.0538
As ×1 at 0.1136 0.0452 0.4902
As ×1 at 0.2112 0.5695 0.5115
As ×1 at 0.6792 0.3599 0.3675
As ×1 at 0.5455 0.3167 0.0123
As ×1 at 0.3234 0.7244 0.9278
S ×1 at 0.5408 0.0364 0.4482
S ×1 at 0.7595 0.9513 0.8794
S ×1 at 0.8469 0.2660 0.1965
S ×1 at 0.4961 0.6149 0.1197
S ×1 at 0.0624 0.7937 0.6334
S ×1 at 0.2732 0.3434 0.6604
Volume 49.8 Å³ per formula unit, formation energy -0.066 eV/atom

### AsS
Space group P1 (No. 1), 12 atoms in the conventional cell
Cell: a = 6.092 Å, b = 6.217 Å, c = 8.326 Å, α = 85.86 °, β = 88.36 °, γ = 61.43 °
As ×1 at 0.2753 0.9372 0.5539
As ×1 at 0.7280 0.0894 0.0482
As ×1 at 0.6542 0.7527 0.9627
As ×1 at 0.3112 0.4594 0.9883
As ×1 at 0.3956 0.2525 0.4320
As ×1 at 0.6918 0.5668 0.5282
S ×1 at 0.2718 0.9709 0.8139
S ×1 at 0.7571 0.9881 0.3112
S ×1 at 0.5935 0.2817 0.6471
S ×1 at 0.8966 0.5928 0.7311
S ×1 at 0.4205 0.6708 0.1578
S ×1 at 0.0044 0.4377 0.1265
Volume 46.0 Å³ per formula unit, formation energy -0.002 eV/atom